Relaxed crystal structures (calculated, ±3 kJ/mol per atom)

### MgZnBi2TiO6
Space group P1 (No. 1), 11 atoms in the conventional cell
Cell: a = 3.661 Å, b = 3.859 Å, c = 11.866 Å, α = 93.41 °, β = 98.54 °, γ = 90.08 °
Mg ×1 at 0.8064 0.5677 0.1242
Ti ×1 at 0.6210 0.5276 0.7424
Zn ×1 at 0.4044 0.4399 0.3248
Bi ×1 at 0.9839 0.9745 0.4903
Bi ×1 at 0.1208 0.9986 0.9367
O ×1 at 0.5357 0.4997 0.5974
O ×1 at 0.4345 0.9572 0.3873
O ×1 at 0.1579 0.5638 0.8031
O ×1 at 0.9370 0.4595 0.3924
O ×1 at 0.3230 0.4664 0.1573
O ×1 at 0.6753 0.0452 0.7848
Volume 165.5 Å³ per formula unit, formation energy -1926 kJ/mol

---

### MgZnBi2TiO6
Space group Cm (No. 8), 22 atoms in the conventional cell
Cell: a = 21.298 Å, b = 3.783 Å, c = 3.783 Å, β = 100.16 °
Mg ×2 at 0.7362 0.5000 0.1094
Ti ×2 at 0.6694 0.0000 0.5432
Zn ×2 at 0.9336 0.5000 0.3096
Bi ×2 at 0.8378 0.0000 0.7243
Bi ×2 at 0.0263 0.0000 0.9013
O ×2 at 0.9712 0.5000 0.8465
O ×2 at 0.9712 0.0000 0.3468
O ×2 at 0.6976 0.0000 0.0712
O ×2 at 0.6976 0.5000 0.5710
O ×2 at 0.8338 0.5000 0.1866
O ×2 at 0.5886 0.0000 0.4632
Volume 150.0 Å³ per formula unit, formation energy -2113 kJ/mol

---

### MgBiVO4
Space group P1 (No. 1), 7 atoms in the conventional cell
Cell: a = 5.262 Å, b = 5.356 Å, c = 5.371 Å, α = 104.88 °, β = 105.75 °, γ = 117.18 °
Mg ×1 at 0.6429 0.1467 0.5035
V ×1 at 0.1450 0.6416 0.4973
Bi ×1 at 0.0340 0.0307 0.9971
O ×1 at 0.1872 0.8103 0.2315
O ×1 at 0.8268 0.5930 0.6207
O ×1 at 0.9765 0.2109 0.3795
O ×1 at 0.5764 0.9557 0.7704
Volume 116.1 Å³ per formula unit, formation energy -1258 kJ/mol

---

### MgBiVO5
Space group P2_1/c (No. 14), 32 atoms in the conventional cell
Cell: a = 5.279 Å, b = 11.588 Å, c = 7.808 Å, β = 113.05 °
Mg ×4 at 0.9491 0.0797 0.8236
V ×4 at 0.3093 0.3505 0.0253
Bi ×4 at 0.4307 0.9073 0.8186
O ×4 at 0.7614 0.9273 0.6768
O ×4 at 0.2067 0.0692 0.6764
O ×4 at 0.3496 0.8269 0.3731
O ×4 at 0.7358 0.4743 0.4829
O ×4 at 0.8316 0.7152 0.5162
Volume 109.9 Å³ per formula unit, formation energy -1753 kJ/mol

* * *

Relaxed crystal structures (±0.7 kcal/mol per atom)

### Mg6BiVO8
Space group P1 (No. 1), 16 atoms in the conventional cell
Cell: a = 4.068 Å, b = 4.068 Å, c = 11.363 Å, α = 87.13 °, β = 86.75 °, γ = 89.63 °
Mg ×1 at 0.0091 0.0072 0.5170
Mg ×1 at 0.5070 0.5052 0.5220
Mg ×1 at 0.9750 0.4810 0.7132
Mg ×1 at 0.0368 0.5327 0.3325
Mg ×1 at 0.4794 0.9767 0.7132
Mg ×1 at 0.5381 0.0319 0.3324
V ×1 at 0.9648 0.9697 0.9010
Bi ×1 at 0.5695 0.5766 0.0586
O ×1 at 0.9789 0.9806 0.7193
O ×1 at 0.0385 0.0330 0.3298
O ×1 at 0.4779 0.4793 0.6978
O ×1 at 0.5386 0.5333 0.3211
O ×1 at 0.9261 0.4487 0.9036
O ×1 at 0.0077 0.5071 0.5174
O ×1 at 0.4436 0.9311 0.9037
O ×1 at 0.5090 0.0059 0.5174
Volume 187.5 Å³ per formula unit, formation energy -946 kcal/mol

### MgBiWO5
Space group P2_1/c (No. 14), 32 atoms in the conventional cell
Cell: a = 5.529 Å, b = 12.650 Å, c = 7.928 Å, β = 114.08 °
Mg ×4 at 0.9094 0.0726 0.8244
Bi ×4 at 0.4218 0.8974 0.8517
W ×4 at 0.2324 0.3467 0.0173
O ×4 at 0.7998 0.9194 0.6839
O ×4 at 0.0488 0.0937 0.6275
O ×4 at 0.4293 0.8427 0.3237
O ×4 at 0.7496 0.4949 0.4967
O ×4 at 0.8856 0.7147 0.5443
Volume 126.6 Å³ per formula unit, formation energy -377 kcal/mol

### Mg2BiWO6
Space group Pc (No. 7), 20 atoms in the conventional cell
Cell: a = 5.867 Å, b = 5.654 Å, c = 9.681 Å, β = 126.62 °
Mg ×2 at 0.8489 0.2731 0.7872
Mg ×2 at 0.1595 0.7376 0.7029
Bi ×2 at 0.9771 0.2143 0.4581
W ×2 at 0.4955 0.2416 0.9908
O ×2 at 0.4343 0.9528 0.8886
O ×2 at 0.5875 0.5374 0.6616
O ×2 at 0.2093 0.1263 0.0332
O ×2 at 0.7668 0.6567 0.4665
O ×2 at 0.8306 0.9413 0.7099
O ×2 at 0.1903 0.4113 0.8013
Volume 128.9 Å³ per formula unit, formation energy -499 kcal/mol

### Mg2BiWO6
Space group P1 (No. 1), 10 atoms in the conventional cell
Cell: a = 5.310 Å, b = 5.330 Å, c = 5.652 Å, α = 90.86 °, β = 117.14 °, γ = 119.15 °
Mg ×1 at 0.5806 0.7921 0.3664
Mg ×1 at 0.5798 0.2952 0.8875
Bi ×1 at 0.0245 0.4966 0.5453
W ×1 at 0.9944 0.9984 0.9835
O ×1 at 0.0914 0.9548 0.6920
O ×1 at 0.7923 0.0906 0.1725
O ×1 at 0.4249 0.3866 0.1528
O ×1 at 0.0993 0.7434 0.1574
O ×1 at 0.7423 0.1502 0.6944
O ×1 at 0.5338 0.6005 0.6964
Volume 118.4 Å³ per formula unit, formation energy -510 kcal/mol

### MgBiW2O8
Space group P1 (No. 1), 12 atoms in the conventional cell
Cell: a = 5.013 Å, b = 5.583 Å, c = 6.145 Å, α = 105.60 °, β = 92.36 °, γ = 108.69 °
Mg ×1 at 0.5259 0.8945 0.6034
Bi ×1 at 0.0303 0.9098 0.1511
W ×1 at 0.2705 0.3800 0.7754
W ×1 at 0.7773 0.4157 0.4519
O ×1 at 0.3457 0.1234 0.8555
O ×1 at 0.2363 0.5798 0.0414
O ×1 at 0.3646 0.1557 0.4463
O ×1 at 0.1674 0.6003 0.5685
O ×1 at 0.7747 0.1866 0.1869
O ×1 at 0.7411 0.7035 0.3539
O ×1 at 0.6363 0.6100 0.7476
O ×1 at 0.8786 0.2052 0.6528
Volume 155.4 Å³ per formula unit, formation energy -581 kcal/mol

### MgBiWO5
Space group P2_1/c (No. 14), 64 atoms in the conventional cell
Cell: a = 10.764 Å, b = 4.870 Å, c = 18.243 Å, β = 101.51 °
Mg ×4 at 0.1356 0.9983 0.0615
Mg ×4 at 0.3689 0.4972 0.0410
Bi ×4 at 0.6567 0.5905 0.2942
Bi ×4 at 0.1461 0.0166 0.7348
W ×4 at 0.1047 0.4977 0.9194
W ×4 at 0.5925 0.9492 0.0854
O ×4 at 0.1426 0.4353 0.8312
O ×4 at 0.4712 0.7441 0.4737
O ×4 at 0.9569 0.7047 0.5396
O ×4 at 0.7006 0.7137 0.4036
O ×4 at 0.1997 0.6986 0.6654
O ×4 at 0.6769 0.3938 0.6675
O ×4 at 0.2937 0.2560 0.9478
O ×4 at 0.4821 0.7641 0.6192
O ×4 at 0.2043 0.7897 0.4902
O ×4 at 0.0347 0.2006 0.6126
Volume 117.1 Å³ per formula unit, formation energy -387 kcal/mol